Reactions of solids, 0 K (computed, from a machine-learned potential)

2 MgSe + ZrCl4 ⟶ 2 MgCl2 + ZrSe2   -36 ± 6 kcal/mol
Be3N2 + 2 AlI3 ⟶ 3 BeI2 + 2 AlN   -13 ± 10 kcal/mol
2 BaO + HfBr4 ⟶ 2 BaBr2 + HfO2   -192 ± 3 kcal/mol
Cd3N2 + La2Se3 ⟶ 3 CdSe + 2 LaN   -23 ± 8 kcal/mol

* * *

K2Te + ZnCl2 ⟶ 2 KCl + ZnTe
Formation energies (kcal/mol): K2Te −82; ZnCl2 −100; KCl −104; ZnTe −28.
ΔE = 2×(−104) + 1×(−28) − 1×(−82) − 1×(−100) = −54 ± 4 kcal/mol

6 AgBr + Nd2S3 ⟶ 3 Ag2S + 2 NdBr3
Formation energies (kcal/mol): AgBr −22.4; Nd2S3 −279.2; Ag2S −7.1; NdBr3 −201.2.
ΔE = 3×(−7.1) + 2×(−201.2) − 6×(−22.4) − 1×(−279.2) ≈ −10 ± 9 kcal/mol